## TcO2 with oxides of the alkaline earth metals (calculated, from a machine-learned potential, ±1.9 kcal/mol)

- Ca: reaction CaO + TcO2 = CaTcO3, energy per formula unit of product −11 kcal/mol
- Sr: reaction SrO + TcO2 = SrTcO3, energy per formula unit of product −21 kcal/mol
- Ba: reaction BaO + TcO2 = BaTcO3, energy per formula unit of product −31 kcal/mol